MoSeS polymorphs (computed, ±0.5 kcal/mol)

a) P3m1, 75.6 Å³ per formula unit, energy above the lowest 1.4 kcal/mol; a = 3.208 Å, c = 33.925 Å
   Mo: 0 to 6 S at 2.41 Å, 0 to 6 Se at 2.51 Å
   Se: 3 Mo at 2.51 Å
   S: 3 Mo at 2.41 Å
b) P-6m2, 56.1 Å³ per formula unit, energy above the lowest 0.0 kcal/mol; a = 3.210 Å, c = 12.584 Å
   Mo: 0 to 6 S at 2.41 Å, 0 to 6 Se at 2.51 Å
   Se: 3 Mo at 2.51 Å
   S: 3 Mo at 2.41 Å
c) P-3m1, 56.5 Å³ per formula unit, energy above the lowest 0.0 kcal/mol; a = 3.213 Å, c = 12.639 Å
   Mo: 3 S at 2.40 Å, 3 Se at 2.51 Å
   Se: 3 Mo at 2.51 Å
   S: 3 Mo at 2.40 Å
d) P-3m1, 76.4 Å³ per formula unit, energy above the lowest 1.3 kcal/mol; a = 3.209 Å, c = 34.260 Å
   Mo: 0 to 6 S at 2.41 Å, 0 to 6 Se at 2.51 Å
   Se: 3 Mo at 2.51 Å
   S: 3 Mo at 2.41 Å
e) P-3m1, 74.6 Å³ per formula unit, energy above the lowest 1.5 kcal/mol; a = 3.210 Å, c = 33.453 Å
   Mo: 0 to 6 Se at 2.51 Å, 0 to 6 S at 2.41 Å
   Se: 3 Mo at 2.51 Å
   S: 3 Mo at 2.41 Å
f) P3m1, 90.6 Å³ per formula unit, energy above the lowest 2.8 kcal/mol; a = 3.208 Å, c = 20.334 Å
   Mo: 0 to 6 S at 2.41 Å, 0 to 6 Se at 2.51 Å
   Se: 3 Mo at 2.51 Å
   S: 3 Mo at 2.41 Å

Relaxed crystal structures (±5 kJ/mol per atom)

BaMo3Se3
Space group P6_3/m (No. 176), 14 atoms in the conventional cell
Cell: a = 8.870 Å, c = 4.492 Å
Ba ×2 at 0.6667 0.3333 0.7500
Mo ×6 at 0.8483 0.8126 0.7500
Se ×6 at 0.0718 0.6968 0.7500
Volume 153.0 Å³ per formula unit, formation energy -648 kJ/mol
Same arrangement of atoms: RbMo3Se3

---

Cd2H10CP2Cl2O11
Space group P-1 (No. 2), 56 atoms in the conventional cell
Cell: a = 5.646 Å, b = 9.481 Å, c = 12.289 Å, α = 77.68 °, β = 82.56 °, γ = 74.98 °
Cd ×2 at 0.6365 0.0714 0.7504
Cd ×2 at 0.2475 0.5969 0.5803
P ×2 at 0.6459 0.7417 0.6811
P ×2 at 0.8071 0.3961 0.6871
H ×2 at 0.1204 0.1966 0.8264
H ×2 at 0.2749 0.1398 0.9315
H ×2 at 0.9517 0.9137 0.9229
H ×2 at 0.7672 0.0521 0.9623
H ×2 at 0.1180 0.0495 0.6239
H ×2 at 0.9938 0.9226 0.6123
H ×2 at 0.2621 0.2493 0.6236
H ×2 at 0.4417 0.1716 0.5365
H ×2 at 0.2844 0.7188 0.9917
H ×2 at 0.3722 0.8214 0.8848
C ×2 at 0.6692 0.5500 0.7646
Cl ×2 at 0.8302 0.5246 0.8857
Cl ×2 at 0.3638 0.5327 0.8138
O ×2 at 0.2864 0.1715 0.8510
O ×2 at 0.7785 0.9677 0.9259
O ×2 at 0.9614 0.0244 0.6241
O ×2 at 0.3683 0.1520 0.6137
O ×2 at 0.2567 0.8203 0.9523
O ×2 at 0.5577 0.8451 0.7639
O ×2 at 0.9003 0.7474 0.6264
O ×2 at 0.4610 0.7574 0.5970
O ×2 at 0.6295 0.4204 0.5970
O ×2 at 0.0606 0.4134 0.6380
O ×2 at 0.8180 0.2525 0.7703
Volume 309.4 Å³ per formula unit, formation energy -3687 kJ/mol

---

Na6Fe2C4AsO16
Space group C2/c (No. 15), 116 atoms in the conventional cell
Cell: a = 13.959 Å, b = 13.488 Å, c = 9.825 Å, β = 134.19 °
Na ×4 at 0.5000 0.8402 0.2500
Na ×8 at 0.3372 0.4289 0.3451
Na ×8 at 0.2588 0.6804 0.1740
Na ×4 at 0.0000 0.0918 0.7500
Fe ×4 at 0.2500 0.7500 0.5000
Fe ×4 at 0.0000 0.5000 0.5000
As ×4 at 0.5000 0.6246 0.2500
C ×8 at 0.3213 0.0304 0.0775
C ×8 at 0.0009 0.7178 0.0706
O ×8 at 0.1246 0.2690 0.0449
O ×8 at 0.1558 0.4823 0.0276
O ×8 at 0.3769 0.9710 0.2191
O ×8 at 0.2408 0.0968 0.0380
O ×8 at 0.5486 0.5527 0.1673
O ×8 at 0.0469 0.6427 0.0477
O ×8 at 0.3713 0.6971 0.0743
O ×8 at 0.0848 0.7781 0.2065
Volume 331.6 Å³ per formula unit, formation energy -5055 kJ/mol

---

K9Sm3Si12O32F2
Space group P-1 (No. 2), 58 atoms in the conventional cell
Cell: a = 6.872 Å, b = 11.355 Å, c = 11.449 Å, α = 87.50 °, β = 89.74 °, γ = 80.09 °
K ×2 at 0.8322 0.1510 0.7874
K ×2 at 0.2663 0.6150 0.0176
K ×2 at 0.8277 0.1933 0.2211
K ×2 at 0.9845 0.6699 0.4876
K ×1 at 0.5000 0.0000 0.0000
Sm ×2 at 0.4848 0.4858 0.3344
Sm ×1 at 0.0000 0.0000 0.5000
Si ×2 at 0.6873 0.6968 0.1611
Si ×2 at 0.5517 0.2323 0.5121
Si ×2 at 0.7188 0.6645 0.8841
Si ×2 at 0.3358 0.1394 0.3103
Si ×2 at 0.3449 0.0886 0.6974
Si ×2 at 0.0193 0.5160 0.7413
O ×2 at 0.1066 0.3746 0.7796
O ×2 at 0.7192 0.7944 0.8179
O ×2 at 0.7148 0.6852 0.0220
O ×2 at 0.5094 0.7896 0.6252
O ×2 at 0.8579 0.8687 0.6179
O ×2 at 0.8439 0.5151 0.6509
O ×2 at 0.3133 0.1616 0.8182
O ×2 at 0.5046 0.3481 0.7901
O ×2 at 0.4534 0.0076 0.2761
O ×2 at 0.4745 0.6246 0.4822
O ×2 at 0.0646 0.4196 0.1368
O ×2 at 0.8415 0.9702 0.3283
O ×2 at 0.5436 0.6012 0.8452
O ×2 at 0.6176 0.8165 0.4069
O ×2 at 0.1886 0.5826 0.6898
O ×2 at 0.7670 0.1634 0.5445
F ×2 at 0.7478 0.1573 0.0049
Volume 879.3 Å³ per formula unit, formation energy -17557 kJ/mol